# MgY2Tl polymorphs (computed, machine-learned potential, ±7 meV/atom)

A) Fm-3m, 104.5 Å³ per formula unit, relative energy 6 meV/atom; a = 7.476 Å
   Y (0.750, 0.750, 0.250): 4 Mg at 3.24 Å, 4 Tl at 3.24 Å, 6 Y at 3.74 Å
   Mg (0.000, 0.000, 0.500): 8 Y at 3.24 Å
   Tl (0.500, 0.000, 0.500): 8 Y at 3.24 Å
B) P4/mmm, 104.6 Å³ per formula unit, relative energy 0 meV/atom; a = 5.145 Å, c = 3.952 Å
   Y (0.000, 0.500, 0.500): 4 Mg at 3.24 Å, 4 Tl at 3.24 Å, 6 Y at 3.64–3.95 Å
   Mg (0.500, 0.500, 0.000): 8 Y at 3.24 Å
   Tl (0.000, 0.000, 0.000): 8 Y at 3.24 Å

* * *

# MgY2V2O7 polymorphs

1) Cm, 170.1 Å³ per formula unit, relative energy 0 meV/atom
   Y: 6 O at 2.22–2.29 Å
   Mg: 5 O at 1.99–2.18 Å
   V: 5 O at 1.82–2.24 Å
   O: 1 to 2 V at 1.82–2.24 Å, 0 to 1 Mg at 1.99–2.18 Å, 0 to 2 Y at 2.22–2.29 Å

2) C2, 163.1 Å³ per formula unit, relative energy 15 meV/atom
   Y: 6 O at 2.21–2.42 Å
   Mg: 5 O at 1.94–2.20 Å
   V: 5 O at 1.90–2.13 Å
   O: 1 to 2 V at 1.90–2.13 Å, 0 to 1 Mg at 1.94–2.20 Å, 0 to 2 Y at 2.21–2.42 Å